## Crystal structure (calculated, ±5 kJ/mol per atom)

Ce5Cu19P12
Space group Cm (No. 8), 72 atoms in the conventional cell
Cell: a = 12.649 Å, b = 21.901 Å, c = 3.912 Å, β = 90.33 °
Ce ×4 at 0.5000 0.1667 0.0001; neighbours 6 P at 2.92–2.95 Å, 12 Cu at 3.15–3.73 Å, 2 Ce at 3.91 Å
Ce ×4 at 0.4053 0.4053 0.4993; neighbours 8 P at 2.93–3.83 Å, 10 Cu at 3.09–3.20 Å, 4 Ce at 3.91–4.15 Å
Ce ×2 at 0.1891 0.0000 0.5036; neighbours 8 P at 2.93–3.83 Å, 10 Cu at 3.09–3.20 Å, 4 Ce at 3.91–4.15 Å
Cu ×4 at 0.3789 0.2604 0.4878; neighbours 4 P at 2.38–2.48 Å, 5 Cu at 2.59–3.04 Å, 3 Ce at 3.19–3.25 Å
Cu ×4 at 0.4198 0.0593 0.5220; neighbours 4 P at 2.39–2.48 Å, 5 Cu at 2.60–3.05 Å, 3 Ce at 3.17–3.28 Å
Cu ×4 at 0.7011 0.1805 0.4832; neighbours 4 P at 2.38–2.48 Å, 5 Cu at 2.59–3.05 Å, 3 Ce at 3.17–3.27 Å
Cu ×4 at 0.5164 0.3102 0.0054; neighbours 4 P at 2.36–2.51 Å, 5 Cu at 2.69–2.88 Å, 3 Ce at 3.15–3.19 Å
Cu ×4 at 0.2764 0.1030 0.0049; neighbours 4 P at 2.35–2.51 Å, 5 Cu at 2.70–2.87 Å, 3 Ce at 3.15–3.18 Å
Cu ×4 at 0.7071 0.0867 0.9955; neighbours 4 P at 2.35–2.51 Å, 5 Cu at 2.70–2.87 Å, 3 Ce at 3.15–3.18 Å
Cu ×2 at 0.9998 0.0000 0.0013; neighbours 3 P at 2.22 Å, 6 Ce at 3.09 Å
Cu ×4 at 0.6438 0.3562 0.4943; neighbours 4 P at 2.34–2.43 Å, 6 Cu at 2.65–3.10 Å, 2 Ce at 3.20 Å
Cu ×2 at 0.7127 0.0000 0.5057; neighbours 4 P at 2.34–2.43 Å, 6 Cu at 2.63–3.15 Å, 2 Ce at 3.20 Å
Cu ×4 at 0.2275 0.7737 0.9113; neighbours 3 P at 2.34–2.57 Å, 8 Cu at 2.65–3.10 Å, 2 Ce at 3.70–3.73 Å
Cu ×2 at 0.5462 0.0000 0.0996; neighbours 3 P at 2.34–2.55 Å, 8 Cu at 2.63–3.15 Å, 2 Ce at 3.72 Å
P ×2 at 0.8240 0.0000 0.0024; neighbours 5 Cu at 2.22–2.43 Å, 4 Ce at 3.02–3.04 Å
P ×4 at 0.5879 0.4120 0.9983; neighbours 5 Cu at 2.23–2.43 Å, 4 Ce at 3.02–3.04 Å
P ×4 at 0.6027 0.0861 0.4972; neighbours 6 Cu at 2.34–2.55 Å, 3 Ce at 2.92–3.83 Å
P ×4 at 0.5695 0.2583 0.5058; neighbours 6 Cu at 2.34–2.57 Å, 3 Ce at 2.93–3.83 Å
P ×4 at 0.3277 0.1556 0.5024; neighbours 6 Cu at 2.34–2.57 Å, 3 Ce at 2.92–3.83 Å
P ×4 at 0.3184 0.3183 0.9945; neighbours 7 Cu at 2.34–2.51 Å, 2 Ce at 2.93–2.95 Å
P ×2 at 0.3630 0.0000 0.0117; neighbours 7 Cu at 2.34–2.51 Å, 2 Ce at 2.93–2.96 Å
Volume 541.9 Å³ per formula unit, formation energy -2214 kJ/mol

## Crystal structures (±0.05 eV per atom)

### Eu2Zn2P3
Space group C2/m (No. 12), 28 atoms in the conventional cell
Cell: a = 15.561 Å, b = 4.111 Å, c = 11.512 Å, β = 126.63 °
Eu ×4 at 0.7303 0.0000 0.3332; neighbours 6 P at 2.94–3.03 Å, 5 Zn at 3.39–3.51 Å, 6 Eu at 3.60–4.23 Å
Eu ×4 at 0.1084 0.5000 0.9518; neighbours 7 P at 3.05–3.16 Å, 3 Zn at 3.25–3.29 Å, 7 Eu at 3.60–4.36 Å
Zn ×4 at 0.9599 0.0000 0.6847; neighbours 4 P at 2.45–2.59 Å, 5 Eu at 3.25–3.51 Å
Zn ×4 at 0.0901 0.5000 0.6517; neighbours 4 P at 2.44–2.60 Å, 1 Zn at 2.89 Å, 3 Eu at 3.29–3.39 Å
P ×4 at 0.4288 0.5000 0.8818; neighbours 1 P at 2.26 Å, 1 Zn at 2.59 Å, 6 Eu at 3.03–3.16 Å
P ×4 at 0.8478 0.0000 0.2025; neighbours 3 Zn at 2.45 Å, 4 Eu at 2.98–3.06 Å
P ×4 at 0.1122 0.5000 0.4593; neighbours 4 Zn at 2.44–2.60 Å, 3 Eu at 2.94–2.99 Å
Volume 147.7 Å³ per formula unit, formation energy -6.72 eV per formula unit

---

### NaBaCr2F9
Space group P2_1/c (No. 14), 52 atoms in the conventional cell
Cell: a = 5.373 Å, b = 17.259 Å, c = 8.904 Å, β = 125.47 °
Ba ×4 at 0.6586 0.7151 0.4328; neighbours 11 F at 2.69–3.40 Å
Na ×4 at 0.4413 0.9600 0.1923; neighbours 9 F at 2.21–2.81 Å
Cr ×4 at 0.9938 0.5797 0.2287; neighbours 6 F at 1.86–1.94 Å
Cr ×4 at 0.8107 0.1218 0.5909; neighbours 6 F at 1.86–1.96 Å
F ×4 at 0.1760 0.9320 0.5947; neighbours 2 Cr at 1.93 Å, 1 Na at 2.60 Å
F ×4 at 0.3756 0.7919 0.5620; neighbours 1 Cr at 1.87 Å, 2 Ba at 2.72 Å
F ×4 at 0.0028 0.5319 0.7545; neighbours 2 Cr at 1.92 Å, 2 Na at 2.72–2.74 Å
F ×4 at 0.7998 0.6629 0.7996; neighbours 1 Cr at 1.86 Å, 1 Na at 2.64 Å, 2 Ba at 2.73–3.03 Å
F ×4 at 0.8291 0.5807 0.3635; neighbours 1 Cr at 1.86 Å, 1 Na at 2.42 Å, 1 Ba at 2.69 Å
F ×4 at 0.4140 0.0758 0.4996; neighbours 2 Cr at 1.94 Å, 1 Na at 2.46 Å
F ×4 at 0.0081 0.6873 0.2186; neighbours 1 Cr at 1.86 Å, 3 Ba at 2.70–3.40 Å
F ×4 at 0.6085 0.0817 0.0581; neighbours 1 Cr at 1.86 Å, 2 Na at 2.21–2.81 Å, 1 Ba at 2.74 Å
F ×4 at 0.2155 0.8350 0.2262; neighbours 1 Cr at 1.87 Å, 1 Na at 2.58 Å, 2 Ba at 2.73–2.87 Å
Volume 168.1 Å³ per formula unit, formation energy -43.29 eV per formula unit

---

### K6Co2O5
Space group C2/m (No. 12), 52 atoms in the conventional cell
Cell: a = 9.236 Å, b = 9.239 Å, c = 11.872 Å, β = 90.14 °
K ×4 at 0.0007 0.5000 0.7818; neighbours 5 O at 2.58–2.84 Å
K ×4 at 0.4998 0.5000 0.2818; neighbours 5 O at 2.58–2.84 Å
K ×4 at 0.6818 0.5000 0.9993; neighbours 5 O at 2.94–3.06 Å
K ×4 at 0.0000 0.6816 0.5000; neighbours 5 O at 2.94–3.05 Å
K ×8 at 0.7505 0.7500 0.7500; neighbours 4 O at 2.69 Å
Co ×4 at 0.2919 0.5000 0.4998; neighbours 3 O at 1.81–1.92 Å
Co ×4 at 0.0000 0.2919 0.0000; neighbours 3 O at 1.81–1.92 Å
O ×2 at 0.0000 0.0000 0.5000; neighbours 2 Co at 1.92 Å, 4 K at 2.59–2.94 Å
O ×2 at 0.0000 0.5000 0.0000; neighbours 2 Co at 1.92 Å, 4 K at 2.59–2.94 Å
O ×8 at 0.9991 0.2098 0.1385; neighbours 1 Co at 1.81 Å, 6 K at 2.58–3.06 Å
O ×4 at 0.7900 0.5000 0.3618; neighbours 1 Co at 1.81 Å, 6 K at 2.58–3.04 Å
O ×4 at 0.7902 0.5000 0.6389; neighbours 1 Co at 1.81 Å, 6 K at 2.58–3.05 Å
Volume 253.2 Å³ per formula unit, formation energy -17.84 eV per formula unit